Crystal structures (calculated, machine-learned potential, ±0.7 kcal/mol per atom)

### CaFeZrNbO7
Space group Cc (No. 9), 88 atoms in the conventional cell
Cell: a = 12.712 Å, b = 7.347 Å, c = 11.440 Å, β = 100.80 °
Ca ×4 at 0.6267 0.1247 0.0016; neighbours 8 O at 2.44–2.56 Å
Ca ×4 at 0.3773 0.1251 0.4917; neighbours 8 O at 2.38–2.60 Å
Zr ×4 at 0.3734 0.6275 0.5289; neighbours 7 O at 2.03–2.47 Å
Zr ×4 at 0.6261 0.6425 0.9785; neighbours 7 O at 2.01–2.62 Å
Nb ×4 at 0.5013 0.6256 0.2537; neighbours 6 O at 1.90–2.01 Å
Nb ×4 at 0.2570 0.1107 0.7422; neighbours 6 O at 1.84–2.10 Å
Fe ×4 at 0.5432 0.0825 0.2461; neighbours 4 O at 1.84–1.96 Å
Fe ×4 at 0.7517 0.1148 0.7601; neighbours 6 O at 1.96–2.06 Å
O ×4 at 0.6873 0.1337 0.2187; neighbours 2 Fe at 1.95–2.02 Å, 1 Nb at 2.07 Å, 1 Ca at 2.46 Å
O ×4 at 0.2902 0.1279 0.2823; neighbours 1 Nb at 1.84 Å, 1 Fe at 1.96 Å, 1 Ca at 2.44 Å
O ×4 at 0.7965 0.0831 0.9344; neighbours 1 Fe at 1.98 Å, 1 Zr at 2.03 Å, 2 Ca at 2.41–2.44 Å
O ×4 at 0.2044 0.0815 0.5693; neighbours 1 Nb at 1.98 Å, 1 Zr at 2.09 Å, 2 Ca at 2.44–2.54 Å
O ×4 at 0.2903 0.1716 0.9167; neighbours 1 Nb at 2.01 Å, 2 Zr at 2.11–2.34 Å, 1 Ca at 2.52 Å
O ×4 at 0.7131 0.1674 0.5804; neighbours 2 Zr at 2.01–2.24 Å, 1 Fe at 2.06 Å, 1 Ca at 2.50 Å
O ×4 at 0.6009 0.1635 0.7818; neighbours 2 Fe at 1.96–2.01 Å, 1 Nb at 1.99 Å, 1 Ca at 2.49 Å
O ×4 at 0.3926 0.1746 0.7109; neighbours 2 Nb at 1.88–2.01 Å, 1 Ca at 2.51 Å
O ×4 at 0.5074 0.6162 0.0822; neighbours 1 Nb at 1.98 Å, 2 Zr at 2.10–2.47 Å, 1 Ca at 2.60 Å
O ×4 at 0.4924 0.6267 0.4175; neighbours 1 Nb at 1.90 Å, 2 Zr at 2.15–2.62 Å, 1 Ca at 2.56 Å
O ×4 at 0.8866 0.0500 0.7087; neighbours 1 Nb at 1.94 Å, 1 Fe at 1.97 Å, 1 Zr at 2.11 Å
O ×4 at 0.1098 0.0622 0.7948; neighbours 2 Nb at 1.95–2.10 Å, 1 Zr at 2.15 Å
O ×4 at 0.5315 0.1383 0.4020; neighbours 1 Fe at 1.86 Å, 1 Zr at 2.10 Å, 2 Ca at 2.38–2.45 Å
O ×4 at 0.4695 0.1374 0.0961; neighbours 1 Fe at 1.84 Å, 1 Zr at 2.17 Å, 2 Ca at 2.45 Å
Volume 131.2 Å³ per formula unit, formation energy -762 kcal/mol

---

### CaFeZrNbO7
Space group C2/c (No. 15), 88 atoms in the conventional cell
Cell: a = 12.554 Å, b = 7.397 Å, c = 11.417 Å, β = 100.56 °
Ca ×8 at 0.1237 0.3770 0.5007; neighbours 8 O at 2.40–2.59 Å
Zr ×8 at 0.8867 0.8770 0.0276; neighbours 7 O at 2.05–2.47 Å
Nb ×8 at 0.2546 0.3647 0.2549; neighbours 6 O at 1.87–2.10 Å
Fe ×4 at 0.0000 0.8655 0.7500; neighbours 6 O at 1.97–2.01 Å
Fe ×4 at 0.0000 0.4546 0.7500; neighbours 4 O at 1.85–1.97 Å
O ×8 at 0.7908 0.3196 0.4156; neighbours 1 Nb at 1.95 Å, 2 Zr at 2.15–2.47 Å, 1 Ca at 2.59 Å
O ×8 at 0.1031 0.3435 0.2814; neighbours 2 Fe at 1.97–2.01 Å, 1 Nb at 1.98 Å, 1 Ca at 2.48 Å
O ×8 at 0.3872 0.4475 0.2086; neighbours 1 Nb at 1.94 Å, 1 Fe at 1.97 Å, 1 Zr at 2.13 Å
O ×8 at 0.0300 0.3612 0.9026; neighbours 1 Fe at 1.85 Å, 1 Zr at 2.13 Å, 2 Ca at 2.40–2.43 Å
O ×8 at 0.9972 0.8792 0.5776; neighbours 1 Fe at 1.97 Å, 2 Zr at 2.05–2.28 Å, 1 Ca at 2.49 Å
O ×8 at 0.2932 0.4211 0.4290; neighbours 1 Nb at 2.00 Å, 1 Zr at 2.10 Å, 2 Ca at 2.44–2.51 Å
O ×8 at 0.1985 0.3723 0.7114; neighbours 2 Nb at 1.87–2.10 Å, 1 Ca at 2.42 Å
Volume 130.3 Å³ per formula unit, formation energy -764 kcal/mol

---

### CaFe5O7
Space group C2/c (No. 15), 52 atoms in the conventional cell
Cell: a = 3.010 Å, b = 10.024 Å, c = 17.740 Å, β = 90.35 °
Ca ×4 at 0.5000 0.2973 0.7500; neighbours 8 O at 2.29–2.74 Å
Fe ×8 at 0.9888 0.2799 0.5733; neighbours 6 O at 1.97–2.23 Å
Fe ×4 at 0.5000 0.5000 0.5000; neighbours 6 O at 2.06–2.14 Å
Fe ×8 at 0.9986 0.4556 0.1513; neighbours 6 O at 1.91–2.29 Å
O ×8 at 0.5170 0.1345 0.9675; neighbours 6 Fe at 2.06–2.29 Å
O ×8 at 0.0034 0.1779 0.8315; neighbours 3 Fe at 1.97–2.04 Å, 2 Ca at 2.40 Å
O ×8 at 0.5045 0.4217 0.8876; neighbours 5 Fe at 2.06–2.19 Å, 1 Ca at 2.74 Å
O ×4 at 0.0000 0.4692 0.7500; neighbours 2 Fe at 1.91 Å, 2 Ca at 2.29 Å
Volume 133.8 Å³ per formula unit, formation energy -549 kcal/mol

---

### Ca2Fe3O8
Space group C2 (No. 5), 26 atoms in the conventional cell
Cell: a = 10.956 Å, b = 5.991 Å, c = 4.875 Å, β = 110.18 °
Ca ×4 at 0.7756 0.5029 0.8378; neighbours 6 O at 2.26–2.43 Å
Fe ×2 at 0.5000 0.5027 0.0000; neighbours 6 O at 1.85–1.88 Å
Fe ×2 at 0.0000 0.7290 0.5000; neighbours 6 O at 1.96–2.16 Å
Fe ×2 at 0.5000 0.7564 0.5000; neighbours 6 O at 1.81–1.95 Å
O ×4 at 0.6096 0.9759 0.4743; neighbours 2 Fe at 1.81–1.97 Å, 1 Ca at 2.29 Å
O ×4 at 0.5973 0.5159 0.4000; neighbours 3 Fe at 1.87–2.16 Å, 1 Ca at 2.35 Å
O ×4 at 0.8967 0.7908 0.0898; neighbours 2 Fe at 1.85–1.96 Å, 2 Ca at 2.26–2.40 Å
O ×4 at 0.9017 0.2204 0.1064; neighbours 2 Fe at 1.86 Å, 2 Ca at 2.29–2.43 Å
Volume 150.2 Å³ per formula unit, formation energy -599 kcal/mol

---

Polymorphs of Na3CaFe4Si8O24 (±7 meV/atom)

a) C2, 480.5 Å³ per formula unit, relative energy 225 meV/atom; a = 11.481 Å, b = 8.808 Å, c = 10.919 Å, β = 119.5 °
   Na: 6 O at 2.28–2.56 Å
   Ca: 6 O at 2.30–2.51 Å
   Fe: 4 to 6 O at 1.90–2.23 Å
   Si: 4 O at 1.59–1.69 Å
   O: 1 to 2 Si at 1.59–1.69 Å, 0 to 2 Fe at 1.90–2.23 Å, 0 to 1 Na at 2.28–2.56 Å, 0 to 1 Ca at 2.30–2.51 Å

b) P1, 480.0 Å³ per formula unit, relative energy 227 meV/atom; a = 7.245 Å, b = 7.254 Å, c = 10.442 Å, α = 103.1 °, β = 106.4 °, γ = 105.3 °
   Na: 6 O at 2.28–2.63 Å
   Ca: 6 O at 2.25–2.54 Å
   Fe: 6 O at 1.92–2.36 Å
   Si: 4 O at 1.60–1.69 Å
   O: 1 to 2 Si at 1.60–1.69 Å, 0 to 2 Fe at 1.92–2.36 Å, 0 to 1 Na at 2.28–2.63 Å, 0 to 1 Ca at 2.25–2.54 Å

c) P1, 428.9 Å³ per formula unit, relative energy 0 meV/atom; a = 7.471 Å, b = 9.231 Å, c = 19.587 Å, α = 100.8 °, β = 93.9 °, γ = 102.6 °
   Na: 8 O at 2.35–2.88 Å
   Ca: 8 O at 2.32–2.76 Å
   Fe: 6 O at 1.91–2.16 Å
   Si: 4 O at 1.58–1.67 Å
   O: 1 to 2 Si at 1.58–1.67 Å, 0 to 2 Fe at 1.91–2.16 Å, 0 to 2 Na at 2.35–2.88 Å, 0 to 1 Ca at 2.32–2.76 Å

---

Crystal structures (±5 kJ/mol per atom)

### CaFeP2O7
Space group P2_1/c (No. 14), 44 atoms in the conventional cell
Cell: a = 7.345 Å, b = 8.694 Å, c = 9.059 Å, β = 117.24 °
Ca ×4 at 0.7375 0.9483 0.3874; neighbours 7 O at 2.29–2.92 Å
Fe ×4 at 0.2348 0.0664 0.1217; neighbours 6 O at 2.08–2.18 Å
P ×4 at 0.0388 0.7313 0.7304; neighbours 4 O at 1.51–1.60 Å
P ×4 at 0.5307 0.2496 0.4676; neighbours 4 O at 1.51–1.60 Å
O ×4 at 0.7492 0.1948 0.6099; neighbours 2 P at 1.60 Å, 1 Ca at 2.92 Å
O ×4 at 0.0499 0.6218 0.1460; neighbours 1 P at 1.51 Å, 2 Ca at 2.29–2.49 Å
O ×4 at 0.5555 0.3921 0.3837; neighbours 1 P at 1.51 Å, 1 Fe at 2.18 Å, 1 Ca at 2.46 Å
O ×4 at 0.9898 0.0903 0.8792; neighbours 1 P at 1.53 Å, 2 Fe at 2.12–2.14 Å
O ×4 at 0.4723 0.1062 0.3580; neighbours 1 P at 1.53 Å, 1 Fe at 2.08 Å, 1 Ca at 2.30 Å
O ×4 at 0.3939 0.2309 0.0496; neighbours 1 P at 1.51 Å, 1 Fe at 2.13 Å, 1 Ca at 2.31 Å
O ×4 at 0.8861 0.7611 0.2987; neighbours 1 P at 1.51 Å, 1 Fe at 2.18 Å, 1 Ca at 2.30 Å
Volume 128.6 Å³ per formula unit, formation energy -2837 kJ/mol

### ZnTi2P3O12
Space group R-3 (No. 148), 108 atoms in the conventional cell
Cell: a = 8.565 Å, c = 20.441 Å
Ti ×6 at 0.0000 0.0000 0.3534; neighbours 6 O at 1.85–2.03 Å
Ti ×6 at 0.0000 0.0000 0.8585; neighbours 6 O at 1.97–2.07 Å
Zn ×3 at 0.6667 0.3333 0.3333; neighbours 6 O at 2.14 Å
Zn ×3 at 0.0000 0.0000 0.5000; neighbours 6 O at 2.16 Å
P ×18 at 0.0382 0.6695 0.4177; neighbours 4 O at 1.50–1.55 Å
O ×18 at 0.1796 0.9840 0.3089; neighbours 1 P at 1.54 Å, 1 Ti at 1.85 Å
O ×18 at 0.8544 0.5009 0.4065; neighbours 1 P at 1.53 Å, 1 Ti at 2.07 Å, 1 Zn at 2.14 Å
O ×18 at 0.1313 0.6664 0.4795; neighbours 1 P at 1.50 Å, 1 Ti at 1.97 Å
O ×18 at 0.0130 0.8357 0.4221; neighbours 1 P at 1.55 Å, 1 Ti at 2.03 Å, 1 Zn at 2.16 Å
Volume 216.5 Å³ per formula unit, formation energy -4696 kJ/mol
Same arrangement of atoms: MgTi2P3O12, FeTi2P3O12, MnTi2P3O12, NiV2P3O12

### Rb4Br2O
Space group I4/mmm (No. 139), 14 atoms in the conventional cell
Cell: a = 5.371 Å, c = 17.071 Å
Rb ×4 at 0.5000 0.5000 0.3440; neighbours 1 O at 2.66 Å, 5 Br at 3.44–3.80 Å
Rb ×4 at 0.5000 0.0000 0.5000; neighbours 2 O at 2.69 Å, 4 Br at 3.62 Å
Br ×4 at 0.5000 0.5000 0.1423; neighbours 9 Rb at 3.44–3.80 Å
O ×2 at 0.5000 0.5000 0.5000; neighbours 6 Rb at 2.66–2.69 Å
Volume 246.2 Å³ per formula unit, formation energy -1100 kJ/mol
Same arrangement of atoms: Cs2AgF4, K2MnF4, Tl2CuF4, Cs2CuF4

### Rb2RhAuF6
Space group Fm-3m (No. 225), 40 atoms in the conventional cell
Cell: a = 8.722 Å
Rb ×8 at 0.7500 0.7500 0.7500; neighbours 12 F at 3.09 Å
Rh ×4 at 0.0000 0.5000 0.0000; neighbours 6 F at 1.97 Å
Au ×4 at 0.5000 0.5000 0.0000; neighbours 6 F at 2.39 Å
F ×24 at 0.5000 0.5000 0.7259; neighbours 1 Rh at 1.97 Å, 1 Au at 2.39 Å, 4 Rb at 3.09 Å
Volume 165.9 Å³ per formula unit, formation energy -1881 kJ/mol
Same arrangement of atoms: Ba2MgMoO6, Rb2KBiF6, K2LiLaCl6, Cs2HgGaBr6

### Ca2MgZn
Space group Imm2 (No. 44), 8 atoms in the conventional cell
Cell: a = 4.083 Å, b = 9.392 Å, c = 6.352 Å
Ca ×4 at 0.0000 0.3000 0.8151; neighbours 3 Zn at 3.15–3.28 Å, 4 Mg at 3.48–3.83 Å, 7 Ca at 3.76–4.08 Å
Mg ×2 at 0.5000 0.0000 0.7896; neighbours 2 Zn at 2.75 Å, 8 Ca at 3.48–3.83 Å
Zn ×2 at 0.0000 0.0000 0.0802; neighbours 2 Mg at 2.75 Å, 6 Ca at 3.15–3.28 Å
Volume 121.8 Å³ per formula unit, formation energy -16 kJ/mol

### Li8Co3VP6O24
Space group P1 (No. 1), 42 atoms in the conventional cell
Cell: a = 8.114 Å, b = 8.403 Å, c = 8.406 Å, α = 93.44 °, β = 118.30 °, γ = 116.71 °
Li ×1 at 0.9987 0.9480 0.0603; neighbours 4 O at 2.06–2.13 Å
Li ×1 at 0.1475 0.8955 0.4205; neighbours 4 O at 1.93–2.15 Å
Li ×1 at 0.5152 0.6215 0.7506; neighbours 5 O at 2.00–2.14 Å
Li ×1 at 0.9639 0.2755 0.0925; neighbours 3 O at 1.94–2.06 Å
Li ×1 at 0.9226 0.4271 0.4158; neighbours 4 O at 1.99–2.23 Å
Li ×1 at 0.2016 0.7580 0.8310; neighbours 4 O at 1.92–2.43 Å
Li ×1 at 0.4779 0.3862 0.2594; neighbours 5 O at 1.94–2.12 Å
Li ×1 at 0.8240 0.1006 0.5865; neighbours 4 O at 1.95–2.04 Å
V ×1 at 0.2985 0.1448 0.8653; neighbours 6 O at 1.80–2.02 Å
Co ×1 at 0.3012 0.6543 0.3705; neighbours 6 O at 2.04–2.34 Å
Co ×1 at 0.6934 0.8600 0.1506; neighbours 6 O at 1.98–2.14 Å
Co ×1 at 0.7071 0.3697 0.6455; neighbours 6 O at 1.95–2.38 Å
P ×1 at 0.5445 0.9768 0.7675; neighbours 4 O at 1.51–1.58 Å
P ×1 at 0.7766 0.5319 0.0646; neighbours 4 O at 1.52–1.56 Å
P ×1 at 0.2150 0.2541 0.4593; neighbours 4 O at 1.52–1.54 Å
P ×1 at 0.7983 0.7610 0.5499; neighbours 4 O at 1.52–1.57 Å
P ×1 at 0.2176 0.4654 0.9318; neighbours 4 O at 1.51–1.58 Å
P ×1 at 0.4445 0.0245 0.2340; neighbours 4 O at 1.51–1.57 Å
O ×1 at 0.6898 0.9169 0.9064; neighbours 1 P at 1.52 Å, 2 Li at 2.08–2.14 Å, 1 Co at 2.13 Å
O ×1 at 0.3188 0.8056 0.6023; neighbours 1 P at 1.53 Å, 1 Li at 1.98 Å, 1 Co at 2.17 Å
O ×1 at 0.8710 0.7377 0.1709; neighbours 1 P at 1.53 Å, 2 Li at 1.93–2.13 Å, 1 Co at 2.07 Å
O ×1 at 0.7143 0.5117 0.8599; neighbours 1 P at 1.52 Å, 1 Co at 2.06 Å, 1 Li at 2.08 Å
O ×1 at 0.9509 0.4839 0.1859; neighbours 1 P at 1.55 Å, 2 Li at 1.94–2.11 Å, 1 Co at 2.10 Å
O ×1 at 0.4127 0.3090 0.4456; neighbours 1 P at 1.52 Å, 1 Li at 1.94 Å, 1 Co at 1.95 Å
O ×1 at 0.7885 0.8826 0.4234; neighbours 1 P at 1.52 Å, 1 Co at 2.01 Å, 1 Li at 2.04 Å
O ×1 at 0.2087 0.4277 0.5128; neighbours 1 P at 1.53 Å, 2 Li at 2.02–2.06 Å, 1 Co at 2.34 Å
O ×1 at 0.0312 0.8871 0.7488; neighbours 1 P at 1.57 Å, 1 V at 1.97 Å, 1 Li at 2.02 Å
O ×1 at 0.6818 0.1307 0.7186; neighbours 1 P at 1.51 Å, 1 Li at 2.02 Å, 1 Co at 2.09 Å
O ×1 at 0.4191 0.6031 0.9347; neighbours 1 P at 1.51 Å, 1 Li at 2.02 Å, 1 Co at 2.07 Å
O ×1 at 0.5661 0.3887 0.0586; neighbours 1 P at 1.56 Å, 1 V at 1.95 Å, 1 Li at 2.12 Å
O ×1 at 0.3162 0.9008 0.3105; neighbours 1 P at 1.52 Å, 1 Li at 1.97 Å, 1 Co at 2.13 Å
O ×1 at 0.0048 0.1179 0.2569; neighbours 1 P at 1.54 Å, 2 Li at 1.99–2.09 Å, 1 Co at 2.14 Å
O ×1 at 0.7874 0.5824 0.4801; neighbours 1 P at 1.53 Å, 2 Li at 1.99–2.23 Å, 1 Co at 2.38 Å
O ×1 at 0.6101 0.7160 0.5771; neighbours 1 P at 1.53 Å, 1 Li at 2.00 Å, 1 Co at 2.04 Å
O ×1 at 0.2315 0.1474 0.6040; neighbours 1 P at 1.54 Å, 1 V at 2.00 Å, 1 Li at 2.15 Å
O ×1 at 0.0341 0.4981 0.8063; neighbours 1 P at 1.52 Å, 1 Li at 1.92 Å, 1 Co at 1.97 Å
O ×1 at 0.4803 0.0723 0.8774; neighbours 1 P at 1.58 Å, 1 V at 1.80 Å, 1 Li at 2.43 Å
O ×1 at 0.2601 0.4732 0.1321; neighbours 1 P at 1.54 Å, 2 Li at 2.06 Å, 1 Co at 2.23 Å
O ×1 at 0.1302 0.2536 0.8304; neighbours 1 P at 1.58 Å, 1 V at 1.89 Å, 1 Li at 2.00 Å
O ×1 at 0.6774 0.1952 0.3964; neighbours 1 P at 1.54 Å, 2 Li at 1.95–1.99 Å, 1 Co at 2.33 Å
O ×1 at 0.4540 0.8984 0.1064; neighbours 1 P at 1.51 Å, 1 Co at 1.98 Å, 1 Li at 1.99 Å
O ×1 at 0.3070 0.1023 0.1018; neighbours 1 P at 1.57 Å, 1 V at 2.02 Å, 2 Li at 2.06 Å
Volume 422.7 Å³ per formula unit, formation energy -9786 kJ/mol

---

Polymorphs of CaFeO3 (±7 meV/atom)

A) Pm-3m, 52.9 Å³ per formula unit, relative energy 35 meV/atom
   Ca: 12 O at 2.65 Å
   Fe: 6 O at 1.88 Å
   O: 2 Fe at 1.88 Å, 4 Ca at 2.65 Å
B) Pnma, 52.5 Å³ per formula unit, relative energy 0 meV/atom
   Ca: 12 O at 2.35–3.14 Å
   Fe: 6 O at 1.90 Å
   O: 2 Fe at 1.91 Å, 4 Ca at 2.36–3.14 Å
   O: 2 Fe at 1.90 Å, 4 Ca at 2.35–2.96 Å